Isostructural MgPrR2O6, R = Cr, Mn, Fe and Co, Pmn2_1 (No. 31) (computed, ±0.03 eV per atom)

| compound | a (Å) | b (Å) | c (Å) | R–O distance (Å) | formation energy (eV per formula unit) |
| --- | --- | --- | --- | --- | --- |
| MgPrCr2O6 | 7.470 | 5.351 | 5.191 | 1.91 | -27.42 |
| MgPrMn2O6 | 7.475 | 5.356 | 5.206 | 1.91 | -26.27 |
| MgPrFe2O6 | 7.533 | 5.403 | 5.215 | 1.92 | -23.74 |
| MgPrCo2O6 | 7.259 | 5.273 | 5.038 | 1.89 | -21.63 |


Isostructural MgQ6Ge6, Q = Mn, Fe, Co and Ni, P6/mmm (No. 191) (±0.05 eV per atom)

compound,a (Å),c (Å),volume per formula unit (Å³),formation energy from the elements (eV per formula unit)
MgMn6Ge6,5.155,8.069,185.7,-2.19
MgFe6Ge6,5.031,8.034,176.1,-1.47
MgCo6Ge6,5.039,7.687,169.0,-3.07
MgNi6Ge6,5.046,7.806,172.1,-3.85


Isostructural MgMGe2O6, M = V, Cr, Mn, Fe, Co and Ni, C2/c (No. 15) (±0.03 eV per atom)

compound,a (Å),b (Å),c (Å),β (°),volume per formula unit (Å³),M–O distance (Å),formation energy from the elements (eV per formula unit)
MgVGe2O6,9.651,9.003,5.135,100.1,109.8,2.09,-23.00
MgCrGe2O6,9.648,8.840,5.219,97.4,110.3,2.04,-22.09
MgMnGe2O6,9.679,9.123,5.172,100.2,112.4,2.11,-22.94
MgFeGe2O6,9.621,8.988,5.149,100.0,109.6,2.07,-21.60
MgCoGe2O6,9.595,8.918,5.148,100.4,108.3,2.05,-21.25
MgNiGe2O6,9.545,8.855,5.130,100.7,106.5,2.03,-21.26